## Crystal structures (calculated, ±0.03 eV per atom)

Al2O3
Space group Ia-3 (No. 206), 80 atoms in the conventional cell
Cell: a = 8.854 Å
Al ×8 at 0.0000 0.5000 0.5000
Al ×24 at 0.2877 0.0000 0.2500
O ×48 at 0.6394 0.6359 0.4096
Volume 43.4 Å³ per formula unit, formation energy -17.25 eV per formula unit

AgCNO
Space group Cc (No. 9), 16 atoms in the conventional cell
Cell: a = 10.613 Å, b = 4.121 Å, c = 6.476 Å, β = 124.13 °
Ag ×4 at 0.3212 0.7829 0.0388
C ×4 at 0.1255 0.0646 0.8688
N ×4 at 0.4933 0.4178 0.1664
O ×4 at 0.5613 0.1947 0.4257
Volume 58.6 Å³ per formula unit, formation energy 3.15 eV per formula unit

RbMoPO6
Space group Fddd (No. 70), 144 atoms in the conventional cell, origin choice 2
Cell: a = 10.969 Å, b = 12.303 Å, c = 15.765 Å
Rb ×16 at 0.0808 0.8750 0.8750
Mo ×16 at 0.6250 0.3459 0.1250
P ×16 at 0.8750 0.8750 0.2425
O ×32 at 0.9670 0.8178 0.1824
O ×32 at 0.9389 0.9612 0.2948
O ×32 at 0.6784 0.4344 0.1988
Volume 133.0 Å³ per formula unit, formation energy -21.14 eV per formula unit

---

## Crystal structures (±0.05 eV/atom)

### Ca5Au6Si4
Space group Cm (No. 8), 60 atoms in the conventional cell
Cell: a = 10.441 Å, b = 4.431 Å, c = 26.269 Å, β = 97.24 °
Ca ×2 at 0.9696 0.0000 0.1533; neighbours 9 Au at 3.00–3.38 Å, 3 Si at 3.11–3.39 Å, 4 Ca at 3.55–3.80 Å
Ca ×2 at 0.1785 0.0000 0.5601; neighbours 6 Au at 2.99–3.12 Å, 6 Si at 3.09–3.32 Å, 4 Ca at 3.58–3.86 Å
Ca ×2 at 0.0790 0.5000 0.3578; neighbours 8 Au at 2.97–3.23 Å, 4 Si at 3.17–3.37 Å, 4 Ca at 3.52–3.83 Å
Ca ×2 at 0.3724 0.0000 0.9548; neighbours 7 Au at 3.01–3.21 Å, 5 Si at 3.07–3.31 Å, 4 Ca at 3.62–3.86 Å
Ca ×2 at 0.2777 0.5000 0.7574; neighbours 6 Au at 2.99–3.12 Å, 6 Si at 3.09–3.31 Å, 4 Ca at 3.58–3.90 Å
Ca ×2 at 0.7228 0.5000 0.0747; neighbours 9 Au at 3.00–3.53 Å, 3 Si at 3.15 Å, 4 Ca at 3.55–3.80 Å
Ca ×2 at 0.9289 0.5000 0.4780; neighbours 6 Si at 3.00–3.16 Å, 6 Au at 3.10–3.30 Å, 4 Ca at 3.59–3.86 Å
Ca ×2 at 0.8282 0.0000 0.2792; neighbours 9 Au at 3.03–3.59 Å, 3 Si at 3.13–3.19 Å, 4 Ca at 3.52–3.83 Å
Ca ×2 at 0.1250 0.5000 0.8722; neighbours 6 Si at 3.01–3.18 Å, 6 Au at 3.14–3.27 Å, 4 Ca at 3.58–3.86 Å
Ca ×2 at 0.0242 0.0000 0.6743; neighbours 6 Si at 2.99–3.19 Å, 6 Au at 3.11–3.27 Å, 4 Ca at 3.58–3.90 Å
Si ×2 at 0.1643 0.5000 0.9900; neighbours 4 Au at 2.46–2.64 Å, 6 Ca at 3.07–3.31 Å
Si ×2 at 0.0737 0.0000 0.7949; neighbours 1 Si at 2.57 Å, 3 Au at 2.57–2.61 Å, 6 Ca at 3.01–3.31 Å
Si ×2 at 0.9733 0.5000 0.5978; neighbours 1 Si at 2.56 Å, 3 Au at 2.57–2.61 Å, 6 Ca at 2.99–3.32 Å
Si ×2 at 0.8760 0.0000 0.4015; neighbours 3 Au at 2.51–2.60 Å, 1 Si at 2.54 Å, 6 Ca at 3.00–3.37 Å
Si ×2 at 0.7615 0.5000 0.1958; neighbours 4 Au at 2.46–2.60 Å, 6 Ca at 3.11–3.39 Å
Si ×2 at 0.4276 0.5000 0.8665; neighbours 1 Si at 2.57 Å, 3 Au at 2.58–2.61 Å, 6 Ca at 3.02–3.31 Å
Si ×2 at 0.3276 0.0000 0.6694; neighbours 1 Si at 2.56 Å, 3 Au at 2.58–2.61 Å, 6 Ca at 3.01–3.29 Å
Si ×2 at 0.2290 0.5000 0.4716; neighbours 1 Si at 2.54 Å, 3 Au at 2.57–2.62 Å, 6 Ca at 3.03–3.30 Å
Au ×2 at 0.1296 0.0000 0.2733; neighbours 1 Si at 2.60 Å, 3 Au at 2.77–2.80 Å, 6 Ca at 3.03–3.38 Å
Au ×2 at 0.0281 0.5000 0.0681; neighbours 1 Si at 2.64 Å, 3 Au at 2.75–2.83 Å, 6 Ca at 3.00–3.26 Å
Au ×2 at 0.3119 0.0000 0.8398; neighbours 3 Si at 2.58–2.61 Å, 6 Ca at 3.01–3.27 Å, 1 Au at 3.08 Å
Au ×2 at 0.2106 0.5000 0.6434; neighbours 3 Si at 2.58–2.61 Å, 6 Ca at 2.99–3.27 Å, 1 Au at 3.10 Å
Au ×2 at 0.1129 0.0000 0.4458; neighbours 3 Si at 2.57–2.60 Å, 6 Ca at 2.99–3.30 Å, 1 Au at 3.04 Å
Au ×2 at 0.9873 0.5000 0.2365; neighbours 1 Si at 2.46 Å, 3 Au at 2.77–3.00 Å, 6 Ca at 3.07–3.59 Å
Au ×2 at 0.8874 0.0000 0.0334; neighbours 1 Si at 2.46 Å, 3 Au at 2.75–3.11 Å, 6 Ca at 3.02–3.53 Å
Au ×2 at 0.0809 0.0000 0.9528; neighbours 3 Si at 2.53–2.61 Å, 6 Ca at 3.04–3.35 Å, 1 Au at 3.11 Å
Au ×2 at 0.9873 0.5000 0.7541; neighbours 3 Si at 2.57–2.61 Å, 6 Ca at 3.02–3.25 Å, 1 Au at 3.08 Å
Au ×2 at 0.8875 0.0000 0.5570; neighbours 3 Si at 2.57–2.62 Å, 6 Ca at 3.03–3.23 Å, 1 Au at 3.10 Å
Au ×2 at 0.7973 0.5000 0.3651; neighbours 2 Si at 2.51 Å, 2 Au at 2.80–3.04 Å, 6 Ca at 2.97–3.21 Å
Au ×2 at 0.6870 0.0000 0.1639; neighbours 2 Si at 2.46 Å, 2 Au at 2.83–3.00 Å, 6 Ca at 3.00–3.28 Å
Volume 301.4 Å³ per formula unit, formation energy -0.629 eV/atom

---

### NaNbS6
Space group P-1 (No. 2), 32 atoms in the conventional cell
Cell: a = 6.861 Å, b = 10.650 Å, c = 11.387 Å, α = 95.72 °, β = 105.33 °, γ = 108.45 °
Na ×2 at 0.8137 0.4977 0.3487; neighbours 7 S at 2.81–3.53 Å
Na ×2 at 0.3547 0.4910 0.0840; neighbours 8 S at 2.76–3.52 Å
Nb ×2 at 0.0810 0.8669 0.0209; neighbours 6 S at 2.29–2.64 Å
Nb ×2 at 0.7766 0.8764 0.4186; neighbours 6 S at 2.34–2.64 Å
S ×2 at 0.9432 0.9886 0.1314; neighbours 2 Nb at 2.29–2.44 Å
S ×2 at 0.1336 0.9468 0.4139; neighbours 2 Nb at 2.34 Å
S ×2 at 0.9425 0.6971 0.1451; neighbours 1 S at 2.06 Å, 1 Nb at 2.51 Å, 2 Na at 2.92–3.40 Å
S ×2 at 0.7048 0.7191 0.2154; neighbours 1 S at 2.06 Å, 1 Nb at 2.55 Å, 2 Na at 2.76–3.11 Å
S ×2 at 0.9109 0.7013 0.8215; neighbours 1 S at 2.05 Å, 1 Nb at 2.48 Å, 1 Na at 2.79 Å
S ×2 at 0.7334 0.6915 0.5286; neighbours 1 S at 2.08 Å, 1 Nb at 2.42 Å, 1 Na at 3.04 Å
S ×2 at 0.1347 0.6431 0.9393; neighbours 2 S at 2.02–2.05 Å, 1 Nb at 2.64 Å, 2 Na at 2.90–3.13 Å
S ×2 at 0.4442 0.6531 0.3886; neighbours 2 S at 2.01–2.08 Å, 1 Nb at 2.64 Å, 2 Na at 3.52 Å
S ×2 at 0.5987 0.3187 0.1160; neighbours 1 S at 2.02 Å, 3 Na at 2.82–3.21 Å
S ×2 at 0.7654 0.3195 0.5256; neighbours 1 S at 2.01 Å, 2 Na at 2.81–2.91 Å
S ×2 at 0.5462 0.0724 0.8786; neighbours 1 S at 2.06 Å, 1 Nb at 2.35 Å
S ×2 at 0.4319 0.9962 0.6900; neighbours 1 S at 2.06 Å, 1 Nb at 2.46 Å
Volume 186.5 Å³ per formula unit, formation energy -0.510 eV/atom

---

### Nd5Co19
Space group R-3m (No. 166), 72 atoms in the conventional cell
Cell: a = 5.024 Å, c = 48.272 Å
Nd ×3 at 0.0000 0.0000 0.0000; neighbours 18 Co at 2.90–3.19 Å, 8 Nd at 3.84–5.02 Å
Nd ×6 at 0.6667 0.3333 0.2538; neighbours 18 Co at 2.90–3.26 Å, 8 Nd at 3.55–5.02 Å
Nd ×6 at 0.6667 0.3333 0.1804; neighbours 12 Co at 2.91–3.16 Å, 10 Nd at 3.19–5.02 Å
Co ×3 at 0.3333 0.6667 0.1667; neighbours 6 Co at 2.58 Å, 6 Nd at 2.98 Å
Co ×6 at 0.6667 0.3333 0.0819; neighbours 9 Co at 2.44–2.90 Å, 3 Nd at 2.90 Å
Co ×6 at 0.6667 0.3333 1.0000; neighbours 9 Co at 2.44–2.90 Å, 3 Nd at 2.90 Å
Co ×6 at 0.3333 0.6667 0.2518; neighbours 9 Co at 2.44–2.90 Å, 3 Nd at 2.90 Å
Co ×18 at 0.6642 0.8321 0.2109; neighbours 7 Co at 2.44–2.58 Å, 5 Nd at 2.91–3.26 Å
Co ×18 at 0.6670 0.8335 0.2926; neighbours 8 Co at 2.44–2.51 Å, 4 Nd at 3.13–3.19 Å
Volume 351.8 Å³ per formula unit, formation energy -0.079 eV/atom
Same arrangement of atoms: Nd5Ni19, Pr5Co19, Pr5Ni19, Ce5Co19

---

### LiMn2P3O11
Space group C2 (No. 5), 68 atoms in the conventional cell
Cell: a = 11.756 Å, b = 8.379 Å, c = 8.565 Å, β = 112.06 °
Li ×4 at 0.8334 0.8669 0.1700; neighbours 3 O at 1.99–2.08 Å
Mn ×4 at 0.6177 0.7378 0.7882; neighbours 6 O at 1.85–2.26 Å
Mn ×4 at 0.3711 0.2520 0.7036; neighbours 6 O at 1.85–2.27 Å
P ×4 at 0.6090 0.9372 0.4670; neighbours 4 O at 1.50–1.59 Å
P ×4 at 0.6145 0.0582 0.9722; neighbours 4 O at 1.50–1.58 Å
P ×2 at 0.5000 0.5286 0.0000; neighbours 4 O at 1.52–1.54 Å
P ×2 at 0.5000 0.4505 0.5000; neighbours 4 O at 1.52 Å
O ×4 at 0.9258 0.0432 0.3411; neighbours 1 P at 1.52 Å, 1 Mn at 1.93 Å, 1 Li at 2.08 Å
O ×4 at 0.4462 0.8283 0.6812; neighbours 1 P at 1.50 Å, 1 Mn at 2.02 Å
O ×4 at 0.6862 0.0692 0.4386; neighbours 1 P at 1.51 Å, 1 Mn at 1.92 Å
O ×4 at 0.5696 0.1714 0.8257; neighbours 1 P at 1.50 Å, 1 Li at 1.99 Å, 1 Mn at 2.27 Å
O ×4 at 0.3119 0.9151 0.0460; neighbours 1 P at 1.52 Å, 1 Mn at 2.01 Å, 1 Li at 2.03 Å
O ×4 at 0.6796 0.8440 0.6304; neighbours 1 P at 1.54 Å, 2 Mn at 1.97–2.24 Å
O ×4 at 0.4037 0.6322 0.0346; neighbours 1 P at 1.54 Å, 1 Mn at 1.85 Å
O ×4 at 0.3112 0.1456 0.8638; neighbours 1 P at 1.53 Å, 2 Mn at 1.98–2.26 Å
O ×4 at 0.5708 0.4289 0.1534; neighbours 1 P at 1.52 Å, 1 Mn at 1.88 Å
O ×2 at 0.5000 0.9828 0.0000; neighbours 2 P at 1.58 Å
O ×2 at 0.5000 0.0239 0.5000; neighbours 2 P at 1.59 Å
O ×4 at 0.5964 0.3448 0.4710; neighbours 1 P at 1.53 Å, 1 Mn at 1.85 Å
Volume 195.5 Å³ per formula unit, formation energy -2.393 eV/atom

---

### NbNSe
Space group P4/nmm (No. 129), 6 atoms in the conventional cell, origin choice 2
Cell: a = 3.600 Å, c = 6.320 Å
Nb ×2 at 0.2500 0.2500 0.1756; neighbours 4 N at 2.11 Å, 6 Se at 2.82–3.50 Å
Se ×2 at 0.2500 0.2500 0.6219; neighbours 6 Nb at 2.82–3.50 Å
N ×2 at 0.2500 0.7500 0.0000; neighbours 4 Nb at 2.11 Å
Volume 41.0 Å³ per formula unit, formation energy -0.753 eV/atom
Same arrangement of atoms: HoClO, EuClO, TaNSe, ThSeO

---

### Rb3ErO3
Space group P2_1/c (No. 14), 28 atoms in the conventional cell
Cell: a = 7.658 Å, b = 7.277 Å, c = 11.703 Å, β = 93.00 °
Rb ×4 at 0.6429 0.8394 0.0775; neighbours 4 O at 2.75–2.95 Å
Rb ×4 at 0.0696 0.1249 0.1617; neighbours 6 O at 2.77–3.56 Å
Rb ×4 at 0.6199 0.3044 0.1888; neighbours 5 O at 2.69–3.25 Å
Er ×4 at 0.1600 0.5927 0.0709; neighbours 4 O at 2.07–2.19 Å
O ×4 at 0.2581 0.8587 0.0527; neighbours 1 Er at 2.09 Å, 6 Rb at 2.77–3.46 Å
O ×4 at 0.8814 0.5477 0.0921; neighbours 2 Er at 2.17 Å, 4 Rb at 2.80–3.48 Å
O ×4 at 0.2977 0.4489 0.1993; neighbours 1 Er at 2.07 Å, 5 Rb at 2.69–3.56 Å
Volume 162.8 Å³ per formula unit, formation energy -2.175 eV/atom